## Mg6AlBi polymorphs (computed, ±5 kJ/mol)

A) Amm2, 181.4 Å³ per formula unit, energy above the lowest 1.3 kJ/mol; a = 5.147 Å, b = 6.464 Å, c = 10.906 Å
   Mg (0.500, 0.749, 0.085): 2 Al at 3.13–3.21 Å, 8 Mg at 3.16–3.25 Å, 2 Bi at 3.17 Å
   Mg (0.000, 0.763, 0.917): 8 Mg at 3.06–3.40 Å, 2 Al at 3.14 Å, 2 Bi at 3.21 Å
   Mg (0.000, 0.500, 0.169): 10 Mg at 3.11–3.23 Å, 2 Al at 3.12 Å
   Mg (0.000, 0.500, 0.663): 10 Mg at 3.09–3.25 Å, 2 Bi at 3.18 Å
   Al (0.500, 0.500, 0.331): 10 Mg at 3.12–3.21 Å, 2 Bi at 3.23 Å
   Bi (0.500, 0.500, 0.834): 10 Mg at 3.17–3.21 Å, 2 Al at 3.23 Å
B) Amm2, 181.5 Å³ per formula unit, energy above the lowest 0.0 kJ/mol; a = 5.262 Å, b = 6.213 Å, c = 11.103 Å
   Mg (0.000, 0.247, 0.086): 1 Al at 3.00 Å, 8 Mg at 3.07–3.28 Å, 2 Bi at 3.16 Å
   Mg (0.000, 0.000, 0.333): 2 Al at 3.11 Å, 10 Mg at 3.15–3.22 Å
   Mg (0.500, 0.745, 0.409): 8 Mg at 3.04–3.28 Å, 2 Al at 3.10 Å, 2 Bi at 3.17–3.19 Å
   Mg (0.500, 0.000, 0.167): 2 Bi at 3.11 Å, 10 Mg at 3.12–3.24 Å
   Al (0.000, 0.500, 0.354): 8 Mg at 3.00–3.11 Å
   Bi (0.500, 0.500, 0.156): 10 Mg at 3.11–3.19 Å